MnRh2A in Fm-3m (No. 225): A = Al, Ga, In and Tl (computed, ±0.05 eV per atom)

| compound | a (Å) | A–Rh distance (Å) | energy of formation (eV per formula unit) |
| --- | --- | --- | --- |
| MnRh2Al | 5.999 | 2.60 | -3.05 |
| MnRh2Ga | 6.013 | 2.60 | -2.58 |
| MnRh2In | 6.215 | 2.69 | -1.99 |
| MnRh2Tl | 6.289 | 2.72 | -0.89 |

Crystal structures of MoRh3 (±0.6 kcal/mol)

A) P6_3/mmc, 55.4 Å³ per formula unit, relative energy 0.0 kcal/mol
   Mo: 12 Rh at 2.68–2.72 Å, 6 Mo at 3.81 Å
   Rh: 8 Rh at 2.67–2.72 Å, 4 Mo at 2.68–2.72 Å
B) P-6m2, 56.1 Å³ per formula unit, relative energy 15.6 kcal/mol
   Mo: 6 Rh at 2.66 Å, 6 Mo at 2.73 Å
   Rh: 12 Rh at 2.72 Å
   Rh: 3 Mo at 2.66 Å, 9 Rh at 2.72 Å

Crystal structures of RhN (±7 meV/atom)

1) Cm, 20.9 Å³ per formula unit, relative energy 45 meV/atom
   Rh: 6 N at 1.99–2.63 Å
   N: 6 Rh at 1.99–2.63 Å
2) P6_3mc, 20.6 Å³ per formula unit, relative energy 12 meV/atom
   Rh: 6 N at 1.99–2.42 Å
   N: 6 Rh at 1.99–2.42 Å
3) F-43m, 23.8 Å³ per formula unit, relative energy 0 meV/atom
   Rh: 4 N at 1.98 Å
   N: 4 Rh at 1.98 Å

Crystal structures of Mn3RhN (±0.8 kcal/mol)

a) Cm, 60.5 Å³ per formula unit, relative energy 18.4 kcal/mol; a = 10.012 Å, b = 2.841 Å, c = 4.771 Å, β = 116.9 °
   Mn (0.035, 0.000, 0.571): 1 N at 2.01 Å, 2 Rh at 2.65 Å, 3 Mn at 2.73 Å
   Mn (0.273, 0.000, 0.156): 2 N at 2.01 Å, 2 Rh at 2.65 Å, 4 Mn at 2.72–2.77 Å
   Mn (0.022, 0.500, 0.049): 2 N at 1.96 Å, 5 Mn at 2.72–2.77 Å, 1 Rh at 2.73 Å
   Rh (0.269, 0.500, 0.621): 1 N at 2.08 Å, 5 Mn at 2.65–2.73 Å
   N (0.901, 0.000, 0.104): 5 Mn at 1.96–2.01 Å, 1 Rh at 2.08 Å
b) Pm-3m, 60.5 Å³ per formula unit, relative energy 0.0 kcal/mol; a = 3.926 Å
   Mn (0.500, 0.500, 0.000): 2 N at 1.96 Å, 8 Mn at 2.78 Å, 4 Rh at 2.78 Å
   Rh (0.000, 0.000, 0.000): 12 Mn at 2.78 Å
   N (0.500, 0.500, 0.500): 6 Mn at 1.96 Å

Crystal structures of RhN2 (±7 meV/atom)

A) Pnnm, 27.1 Å³ per formula unit, relative energy 4 meV/atom
   Rh: 6 N at 2.06–2.10 Å
   N: 1 N at 1.31 Å, 3 Rh at 2.06–2.10 Å

B) P2_1/c, 27.0 Å³ per formula unit, relative energy 0 meV/atom
   Rh: 6 N at 2.04–2.10 Å, 1 Rh at 2.65 Å
   N: 1 N at 1.33 Å, 3 Rh at 2.04–2.08 Å
   N: 1 N at 1.33 Å, 3 Rh at 2.08–2.10 Å

Relaxed crystal structures (±1.2 kcal/mol per atom)

### Mn3RhN
Space group Cm (No. 8), 10 atoms in the conventional cell
Cell: a = 10.012 Å, b = 2.841 Å, c = 4.771 Å, β = 116.91 °
Mn ×2; neighbours 1 N at 2.01 Å, 2 Rh at 2.65 Å, 3 Mn at 2.73 Å
Mn ×2; neighbours 2 N at 2.01 Å, 2 Rh at 2.65 Å, 4 Mn at 2.72–2.77 Å
Mn ×2; neighbours 2 N at 1.96 Å, 5 Mn at 2.72–2.77 Å, 1 Rh at 2.73 Å
Rh ×2; neighbours 1 N at 2.08 Å, 5 Mn at 2.65–2.73 Å
N ×2; neighbours 5 Mn at 1.96–2.01 Å, 1 Rh at 2.08 Å
Volume 60.5 Å³ per formula unit, formation energy -22 kcal/mol

---

### KH6B6O6
Space group P2_1/c (No. 14), 76 atoms in the conventional cell
Cell: a = 7.082 Å, b = 10.161 Å, c = 11.047 Å, β = 126.00 °
K ×4; neighbours 9 O at 2.64–3.50 Å
B ×4; neighbours 1 O at 1.44 Å, 5 B at 1.78 Å
B ×4; neighbours 1 O at 1.43 Å, 5 B at 1.77–1.79 Å
B ×4; neighbours 1 O at 1.43 Å, 5 B at 1.78–1.80 Å
B ×4; neighbours 1 O at 1.44 Å, 5 B at 1.77–1.80 Å
B ×4; neighbours 1 O at 1.44 Å, 5 B at 1.77–1.81 Å
B ×4; neighbours 1 O at 1.44 Å, 5 B at 1.77–1.81 Å
H ×4; neighbours 1 O at 0.98 Å
H ×4; neighbours 1 O at 0.97 Å
H ×4; neighbours 1 O at 0.97 Å
H ×4; neighbours 1 O at 0.98 Å
H ×4; neighbours 1 O at 0.97 Å
H ×4; neighbours 1 O at 0.97 Å
O ×4; neighbours 1 H at 0.98 Å, 1 B at 1.44 Å, 1 K at 2.74 Å
O ×4; neighbours 1 H at 0.97 Å, 1 B at 1.43 Å, 2 K at 2.64–2.92 Å
O ×4; neighbours 1 H at 0.97 Å, 1 B at 1.43 Å, 2 K at 2.79–2.81 Å
O ×4; neighbours 1 H at 0.98 Å, 1 B at 1.44 Å, 1 K at 3.07 Å
O ×4; neighbours 1 H at 0.97 Å, 1 B at 1.44 Å, 1 K at 2.65 Å
O ×4; neighbours 1 H at 0.97 Å, 1 B at 1.44 Å, 2 K at 3.49–3.50 Å
Volume 160.8 Å³ per formula unit, formation energy -568 kcal/mol

---

### Rb2YCl5
Space group Pnma (No. 62), 32 atoms in the conventional cell
Cell: a = 9.234 Å, b = 7.273 Å, c = 14.546 Å
Rb ×4; neighbours 10 Cl at 3.27–3.73 Å
Rb ×4; neighbours 10 Cl at 3.18–3.71 Å
Y ×4; neighbours 6 Cl at 2.55–2.71 Å
Cl ×4; neighbours 1 Y at 2.58 Å, 4 Rb at 3.27–3.73 Å
Cl ×8; neighbours 1 Y at 2.55 Å, 4 Rb at 3.38–3.71 Å
Cl ×4; neighbours 1 Y at 2.62 Å, 4 Rb at 3.18–3.67 Å
Cl ×4; neighbours 2 Y at 2.71 Å, 4 Rb at 3.55–3.72 Å
Volume 244.2 Å³ per formula unit, formation energy -464 kcal/mol